# Relaxed crystal structures (calculated, ±0.05 eV/atom)

CeCdTl
Space group P6_3mc (No. 186), 6 atoms in the conventional cell
Cell: a = 4.906 Å, c = 7.660 Å
Ce ×2; neighbours 6 Tl at 3.26–3.59 Å, 6 Cd at 3.26–3.59 Å, 8 Ce at 3.83–4.91 Å
Tl ×2; neighbours 4 Cd at 2.89–3.24 Å, 6 Ce at 3.26–3.59 Å
Cd ×2; neighbours 4 Tl at 2.89–3.24 Å, 6 Ce at 3.26–3.59 Å
Volume 79.8 Å³ per formula unit, formation energy −0.527 eV/atom
Same arrangement of atoms: SmZnIn, TbCuPb, HoAuSn, TbPdSb

---

BaMgCo2PrO6
Space group P1 (No. 1), 11 atoms in the conventional cell
Cell: a = 3.627 Å, b = 4.048 Å, c = 9.563 Å, α = 77.90 °, β = 83.70 °, γ = 89.93 °
Ba ×1; neighbours 10 O at 2.71–3.03 Å
Pr ×1; neighbours 9 O at 2.33–2.92 Å
Mg ×1; neighbours 5 O at 2.01–2.13 Å
Co ×1; neighbours 5 O at 1.97–2.09 Å
Co ×1; neighbours 6 O at 1.82–2.17 Å
O ×1; neighbours 2 Mg at 2.02–2.04 Å, 2 Co at 2.04–2.09 Å, 2 Ba at 2.89–3.03 Å
O ×1; neighbours 2 Co at 1.99–2.07 Å, 2 Mg at 2.07–2.13 Å, 1 Pr at 2.56 Å
O ×1; neighbours 2 Co at 1.82 Å, 2 Pr at 2.55–2.62 Å, 2 Ba at 2.91 Å
O ×1; neighbours 2 Co at 2.03 Å, 2 Pr at 2.33–2.43 Å, 2 Ba at 2.81–2.83 Å
O ×1; neighbours 2 Co at 1.97–2.17 Å, 4 Pr at 2.57–2.92 Å
O ×1; neighbours 1 Mg at 2.01 Å, 1 Co at 2.08 Å, 4 Ba at 2.71 Å
Volume 136.4 Å³ per formula unit, formation energy −2.389 eV/atom

---

CaMg15
Space group P-6m2 (No. 187), 16 atoms in the conventional cell
Cell: a = 6.501 Å, c = 10.423 Å
Ca ×1; neighbours 12 Mg at 3.25–3.29 Å
Mg ×1; neighbours 12 Mg at 3.16–3.25 Å
Mg ×3; neighbours 10 Mg at 3.16–3.34 Å, 2 Ca at 3.25 Å
Mg ×3; neighbours 12 Mg at 3.15–3.28 Å
Mg ×6; neighbours 11 Mg at 3.15–3.29 Å, 1 Ca at 3.29 Å
Mg ×2; neighbours 12 Mg at 3.19–3.25 Å
Volume 381.5 Å³ per formula unit, formation energy 0.011 eV/atom
Same arrangement of atoms: Mg15Ga

---

BaCaCrSbO6
Space group F-43m (No. 216), 40 atoms in the conventional cell
Cell: a = 7.889 Å
Ba ×4; neighbours 12 O at 2.79 Å
Ca ×4; neighbours 12 O at 2.79 Å
Cr ×4; neighbours 6 O at 1.98 Å
Sb ×4; neighbours 6 O at 1.96 Å
O ×24; neighbours 1 Sb at 1.96 Å, 1 Cr at 1.98 Å, 2 Ca at 2.79 Å, 2 Ba at 2.79 Å
Volume 122.8 Å³ per formula unit, formation energy −2.550 eV/atom
Same arrangement of atoms: SrCoPrDyO6, SrSmTiNbO6, CaLaFeVO6, KNiLaCeO6

---

OsN2
Space group Cmcm (No. 63), 12 atoms in the conventional cell
Cell: a = 2.694 Å, b = 5.827 Å, c = 7.257 Å
Os ×4; neighbours 6 N at 2.10 Å, 2 Os at 2.69 Å
N ×8; neighbours 1 N at 1.36 Å, 3 Os at 2.10 Å
Volume 28.5 Å³ per formula unit, formation energy 1.013 eV/atom

---

Mn2IrN3
Space group Cmc2_1 (No. 36), 24 atoms in the conventional cell
Cell: a = 9.008 Å, b = 5.548 Å, c = 5.080 Å
Mn ×8; neighbours 4 N at 1.87–1.90 Å
Ir ×4; neighbours 4 N at 1.97–2.06 Å
N ×8; neighbours 3 Mn at 1.87–1.90 Å, 1 Ir at 2.06 Å
N ×4; neighbours 2 Mn at 1.90 Å, 2 Ir at 1.97–2.01 Å
Volume 63.5 Å³ per formula unit, formation energy 0.175 eV/atom

---

MgLaI5
Space group Cc (No. 9), 28 atoms in the conventional cell
Cell: a = 11.825 Å, b = 10.627 Å, c = 11.866 Å, β = 118.97 °
La ×4; neighbours 6 I at 3.14–3.16 Å
Mg ×4; neighbours 4 I at 2.71–2.73 Å
I ×4; neighbours 1 Mg at 2.73 Å, 1 La at 3.14 Å
I ×4; neighbours 1 Mg at 2.71 Å, 1 La at 3.16 Å
I ×4; neighbours 2 La at 3.14 Å
I ×4; neighbours 1 Mg at 2.71 Å, 1 La at 3.16 Å
I ×4; neighbours 1 Mg at 2.73 Å, 1 La at 3.14 Å
Volume 326.1 Å³ per formula unit, formation energy −1.402 eV/atom

---

Cr2Ti3SnP6O24
Space group P1 (No. 1), 36 atoms in the conventional cell
Cell: a = 8.455 Å, b = 8.457 Å, c = 8.626 Å, α = 118.69 °, β = 91.39 °, γ = 119.03 °
Ti ×1; neighbours 6 O at 1.96–2.10 Å
Ti ×1; neighbours 6 O at 1.87–2.08 Å
Ti ×1; neighbours 6 O at 1.95–2.11 Å
Cr ×1; neighbours 6 O at 2.08–2.38 Å
Cr ×1; neighbours 6 O at 2.12–2.40 Å
Sn ×1; neighbours 6 O at 1.97–2.12 Å
P ×1; neighbours 4 O at 1.50–1.57 Å
P ×1; neighbours 4 O at 1.50–1.56 Å
P ×1; neighbours 4 O at 1.50–1.54 Å
P ×1; neighbours 4 O at 1.50–1.56 Å
P ×1; neighbours 4 O at 1.50–1.55 Å
P ×1; neighbours 4 O at 1.49–1.54 Å
O ×1; neighbours 1 P at 1.54 Å, 1 Ti at 1.87 Å
O ×1; neighbours 1 P at 1.54 Å, 1 Ti at 1.88 Å
O ×1; neighbours 1 P at 1.52 Å, 1 Ti at 2.00 Å, 1 Cr at 2.33 Å
O ×1; neighbours 1 P at 1.53 Å, 1 Ti at 1.88 Å
O ×1; neighbours 1 P at 1.53 Å, 1 Sn at 1.99 Å
O ×1; neighbours 1 P at 1.56 Å, 1 Ti at 2.03 Å, 1 Cr at 2.13 Å
O ×1; neighbours 1 P at 1.54 Å, 1 Ti at 2.10 Å, 1 Cr at 2.11 Å
O ×1; neighbours 1 P at 1.55 Å, 1 Ti at 2.08 Å, 1 Cr at 2.15 Å
O ×1; neighbours 1 P at 1.50 Å, 1 Ti at 1.97 Å
O ×1; neighbours 1 P at 1.54 Å, 1 Ti at 1.95 Å, 1 Cr at 2.37 Å
O ×1; neighbours 1 P at 1.57 Å, 1 Sn at 2.09 Å, 1 Cr at 2.15 Å
O ×1; neighbours 1 P at 1.50 Å, 1 Ti at 1.96 Å
O ×1; neighbours 1 P at 1.53 Å, 1 Sn at 1.98 Å
O ×1; neighbours 1 P at 1.54 Å, 1 Ti at 2.07 Å, 1 Cr at 2.08 Å
O ×1; neighbours 1 P at 1.52 Å, 1 Ti at 2.01 Å, 1 Cr at 2.40 Å
O ×1; neighbours 1 P at 1.53 Å, 1 Sn at 1.97 Å
O ×1; neighbours 1 P at 1.53 Å, 1 Ti at 2.11 Å, 1 Cr at 2.15 Å
O ×1; neighbours 1 P at 1.56 Å, 1 Sn at 2.12 Å, 1 Cr at 2.18 Å
O ×1; neighbours 1 P at 1.54 Å, 1 Ti at 2.08 Å, 1 Cr at 2.12 Å
O ×1; neighbours 1 P at 1.50 Å, 1 Ti at 1.98 Å
O ×1; neighbours 1 P at 1.50 Å, 1 Ti at 1.95 Å
O ×1; neighbours 1 P at 1.54 Å, 1 Sn at 2.02 Å, 1 Cr at 2.38 Å
O ×1; neighbours 1 P at 1.49 Å, 1 Ti at 1.97 Å
O ×1; neighbours 1 P at 1.50 Å, 1 Ti at 1.95 Å
Volume 445.7 Å³ per formula unit, formation energy −2.597 eV/atom